Crystal structure (computed, machine-learned potential, ±0.05 eV/atom)

Be3H10As2N2O10
Space group P2_1/c (No. 14), 108 atoms in the conventional cell
Cell: a = 9.896 Å, b = 8.504 Å, c = 13.532 Å, β = 126.12 °
Be ×4 at 0.7357 0.5676 0.3373
Be ×4 at 0.7744 0.5639 0.6844
Be ×4 at 0.7353 0.7660 0.5054
As ×4 at 0.9483 0.6327 0.2595
As ×4 at 0.4490 0.3622 0.2496
H ×4 at 0.2953 0.7492 0.9125
H ×4 at 0.8891 0.0957 0.5266
H ×4 at 0.8148 0.0866 0.3770
H ×4 at 0.2955 0.5537 0.9301
H ×4 at 0.4392 0.6392 0.9174
H ×4 at 0.4518 0.6622 0.0454
H ×4 at 0.9852 0.2010 0.4813
H ×4 at 0.5996 0.5650 0.4885
H ×4 at 0.7914 0.2511 0.4302
H ×4 at 0.9174 0.5949 0.5346
N ×4 at 0.3708 0.6507 0.9521
N ×4 at 0.8713 0.1564 0.4545
O ×4 at 0.6537 0.6460 0.5501
O ×4 at 0.8381 0.6643 0.4680
O ×4 at 0.5952 0.8716 0.3903
O ×4 at 0.6512 0.4096 0.3533
O ×4 at 0.8479 0.8982 0.6085
O ×4 at 0.3302 0.4895 0.2624
O ×4 at 0.8723 0.5108 0.3138
O ×4 at 0.1526 0.5976 0.3325
O ×4 at 0.5865 0.6780 0.2256
O ×4 at 0.9277 0.8217 0.2819
Volume 230.0 Å³ per formula unit, formation energy −1.491 eV/atom